## Crystal structure (calculated, ±3 kJ/mol per atom)

### Zn2CuGaSe4
Space group R3m (No. 160), 24 atoms in the conventional cell
Cell: a = 4.008 Å, c = 38.736 Å
Zn ×3 at 0.3333 0.6667 0.1638
Zn ×3 at 0.6667 0.3333 0.0792
Ga ×3 at 0.0000 0.0000 0.2497
Cu ×3 at 0.0000 0.0000 0.0103
Se ×3 at 0.6667 0.3333 0.2728
Se ×3 at 0.0000 0.0000 0.1872
Se ×3 at 0.3333 0.6667 0.1027
Se ×3 at 0.6667 0.3333 0.0178
Volume 179.7 Å³ per formula unit, formation energy -505 kJ/mol